# Relaxed crystal structures (computed, machine-learned potential, ±5 kJ/mol per atom)

Sr3Mg
Space group I4/mmm (No. 139), 8 atoms in the conventional cell
Cell: a = 5.630 Å, c = 11.401 Å
Sr ×2 at 0.5000 0.5000 0.0000; neighbours 4 Mg at 3.98 Å, 8 Sr at 4.01 Å
Sr ×4 at 0.0000 0.5000 0.7500; neighbours 8 Sr at 3.98–4.01 Å, 4 Mg at 4.01 Å
Mg ×2 at 0.5000 0.5000 0.5000; neighbours 12 Sr at 3.98–4.01 Å
Volume 180.7 Å³ per formula unit, formation energy 22 kJ/mol

Sr5Mg
Space group C2/m (No. 12), 12 atoms in the conventional cell
Cell: a = 14.459 Å, b = 4.330 Å, c = 10.019 Å, β = 110.82 °
Sr ×4 at 0.8606 0.0000 0.6399; neighbours 2 Mg at 3.57 Å, 10 Sr at 4.05–4.33 Å
Sr ×4 at 0.8310 0.0000 0.2023; neighbours 2 Mg at 3.79 Å, 11 Sr at 4.17–4.49 Å
Sr ×2 at 0.5000 0.0000 0.0000; neighbours 12 Sr at 4.07–4.49 Å
Mg ×2 at 0.5000 0.0000 0.5000; neighbours 8 Sr at 3.57–3.79 Å
Volume 293.2 Å³ per formula unit, formation energy 6 kJ/mol

SrMg7
Space group P-6m2 (No. 187), 8 atoms in the conventional cell
Cell: a = 6.794 Å, c = 5.259 Å
Sr ×1 at 0.3333 0.6667 0.5000; neighbours 12 Mg at 3.35–3.40 Å
Mg ×3 at 0.3453 0.1726 0.5000; neighbours 10 Mg at 3.22–3.52 Å, 2 Sr at 3.40 Å
Mg ×3 at 0.5101 0.0202 0.0000; neighbours 8 Mg at 3.19–3.40 Å, 2 Sr at 3.35 Å
Mg ×1 at 0.0000 0.0000 0.0000; neighbours 12 Mg at 3.32–3.40 Å
Volume 210.2 Å³ per formula unit, formation energy 43 kJ/mol

SrMg14Ti
Space group P-6m2 (No. 187), 16 atoms in the conventional cell
Cell: a = 6.549 Å, c = 10.305 Å
Sr ×1 at 0.0000 0.0000 0.5000; neighbours 12 Mg at 3.28–3.33 Å
Mg ×3 at 0.9957 0.4978 0.0000; neighbours 10 Mg at 3.07–3.32 Å, 2 Ti at 3.27 Å
Mg ×3 at 0.0146 0.5073 0.5000; neighbours 10 Mg at 3.13–3.42 Å, 2 Sr at 3.28 Å
Mg ×6 at 0.1665 0.8335 0.2335; neighbours 1 Ti at 3.06 Å, 10 Mg at 3.07–3.31 Å, 1 Sr at 3.33 Å
Mg ×2 at 0.6667 0.3333 0.2588; neighbours 12 Mg at 3.17–3.29 Å
Ti ×1 at 0.0000 0.0000 0.0000; neighbours 12 Mg at 3.06–3.27 Å
Volume 382.8 Å³ per formula unit, formation energy 142 kJ/mol

SrMgTl2
Space group Fm-3m (No. 225), 16 atoms in the conventional cell
Cell: a = 7.571 Å
Sr ×4 at 0.0000 0.0000 0.0000; neighbours 8 Tl at 3.28 Å, 6 Mg at 3.79 Å
Mg ×4 at 0.5000 0.5000 0.5000; neighbours 8 Tl at 3.28 Å, 6 Sr at 3.79 Å
Tl ×8 at 0.2500 0.7500 0.7500; neighbours 4 Sr at 3.28 Å, 4 Mg at 3.28 Å
Volume 108.5 Å³ per formula unit, formation energy -139 kJ/mol

Sr2MgTl
Space group Fm-3m (No. 225), 16 atoms in the conventional cell
Cell: a = 8.119 Å
Sr ×8 at 0.2500 0.7500 0.2500; neighbours 4 Tl at 3.52 Å, 4 Mg at 3.52 Å, 6 Sr at 4.06 Å
Mg ×4 at 0.0000 0.0000 0.0000; neighbours 8 Sr at 3.52 Å
Tl ×4 at 0.5000 0.0000 0.0000; neighbours 8 Sr at 3.52 Å
Volume 133.8 Å³ per formula unit, formation energy -118 kJ/mol